# Mixtures of solids and their lowest-energy products at 0 K (calculated)

TiBr4 + 4 Na → Ti + 4 NaBr   -8.44 ± 0.18 eV
EuF3 + Cu: no products of lower energy found
17 BeSe + 19 Zr → Be17Zr2 + 17 ZrSe   -23.10 ± 1.5 eV
Ce2Te3 + Y2Te3: no products of lower energy found
MgO + Fe: no products of lower energy found
NbF5 + SmF3: no products of lower energy found


3 BeS + 2 La = 3 Be + La2S3   -428 ± 30 kJ/mol
Pr2Se3 + Ag: no products of lower energy found
WBr6 + AuBr3: no products of lower energy found
SnF2 + Re: no products of lower energy found


SiF4 + MoF6: no products of lower energy found

XeF4 + PdF2 = PdF4 + XeF2
Formation energies (kJ/mol): XeF4 -263; PdF2 -360; PdF4 -547; XeF2 -152.
ΔE = 1×(-547) + 1×(-152) − 1×(-263) − 1×(-360) = -76 ± 6 kJ/mol

Ag2O + Pb = 2 Ag + PbO
Formation energies (kJ/mol): Ag2O -34.8; Pb 0.0; Ag 0.0; PbO -217.4.
ΔE = 2×(0.0) + 1×(-217.4) − 1×(-34.8) − 1×(0.0) ≈ -183 ± 8 kJ/mol


LuCl3 + CdCl2: no products of lower energy found
PdS2 + Ag2S: no products of lower energy found